## Relaxed crystal structure (calculated, machine-learned potential, ±0.7 kcal/mol per atom)

### Sr3CuLaRuO8
Space group Amm2 (No. 38), 28 atoms in the conventional cell
Cell: a = 5.556 Å, b = 5.559 Å, c = 12.310 Å
Sr ×2 at 0.5000 0.0000 0.8608; neighbours 9 O at 2.43–2.80 Å
Sr ×2 at 0.0000 0.5000 0.8558; neighbours 9 O at 2.39–2.80 Å
Sr ×2 at 0.5000 0.5000 0.6414; neighbours 9 O at 2.44–2.79 Å
La ×2 at 0.0000 0.0000 0.6412; neighbours 9 O at 2.32–2.79 Å
Cu ×2 at 0.0000 0.0000 0.9974; neighbours 6 O at 2.02–2.07 Å
Ru ×2 at 0.5000 0.5000 0.9983; neighbours 6 O at 1.91–2.03 Å
O ×8 at 0.2544 0.2393 0.5029; neighbours 1 Ru at 1.91 Å, 1 Cu at 2.03 Å, 1 La at 2.58 Å, 3 Sr at 2.62–2.65 Å
O ×2 at 0.0000 0.5000 0.6615; neighbours 1 Cu at 2.02 Å, 3 Sr at 2.39–2.79 Å, 2 La at 2.79 Å
O ×2 at 0.5000 0.0000 0.6634; neighbours 1 Ru at 2.03 Å, 3 Sr at 2.43–2.79 Å, 2 La at 2.79 Å
O ×2 at 0.5000 0.5000 0.8393; neighbours 1 Ru at 1.96 Å, 5 Sr at 2.44–2.79 Å
O ×2 at 0.0000 0.0000 0.8294; neighbours 1 Cu at 2.07 Å, 1 La at 2.32 Å, 4 Sr at 2.80 Å
Volume 190.1 Å³ per formula unit, formation energy -788 kcal/mol